# Relaxed crystal structures (computed, from a machine-learned potential, ±5 kJ/mol per atom)

WOs3
Space group P6_3/mmc (No. 194), 8 atoms in the conventional cell
Cell: a = 5.506 Å, c = 4.371 Å
Os ×6 at 0.1663 0.3326 0.2500; neighbours 8 Os at 2.70–2.76 Å, 4 W at 2.70–2.75 Å
W ×2 at 0.3333 0.6667 0.7500; neighbours 12 Os at 2.70–2.75 Å, 6 W at 3.86 Å
Volume 57.4 Å³ per formula unit, formation energy −25 kJ/mol

---

YOs3
Space group Cmcm (No. 63), 16 atoms in the conventional cell
Cell: a = 5.299 Å, b = 13.078 Å, c = 4.191 Å
Y ×4 at 0.5000 0.2845 0.2500; neighbours 12 Os at 3.02–3.88 Å, 6 Y at 3.50–4.19 Å
Os ×8 at 0.2752 0.4333 0.7500; neighbours 7 Os at 2.38–2.92 Å, 4 Y at 3.10–3.88 Å
Os ×4 at 0.5000 0.1053 0.7500; neighbours 8 Os at 2.60–3.46 Å, 4 Y at 3.02–3.14 Å
Volume 72.6 Å³ per formula unit, formation energy 93 kJ/mol

---

Y2OsZn
Space group Imm2 (No. 44), 8 atoms in the conventional cell
Cell: a = 3.407 Å, b = 4.843 Å, c = 10.365 Å
Y ×2 at 0.5000 0.0000 0.5066; neighbours 4 Os at 2.97 Å, 10 Y at 3.24–4.70 Å, 4 Zn at 3.27–3.44 Å
Y ×2 at 0.0000 0.0000 0.2143; neighbours 4 Os at 2.93–3.70 Å, 4 Zn at 3.08 Å, 10 Y at 3.24–4.70 Å
Zn ×2 at 0.5000 0.5000 0.2952; neighbours 2 Os at 2.60 Å, 8 Y at 3.08–3.44 Å
Os ×2 at 0.0000 0.5000 0.4842; neighbours 2 Zn at 2.60 Å, 8 Y at 2.93–3.70 Å, 2 Os at 3.41 Å
Volume 85.5 Å³ per formula unit, formation energy −30 kJ/mol

---

YbOs2
Space group P6_3/mmc (No. 194), 12 atoms in the conventional cell
Cell: a = 5.258 Å, c = 8.674 Å
Yb ×4 at 0.6667 0.3333 0.4344; neighbours 12 Os at 3.08–3.11 Å, 4 Yb at 3.20–3.24 Å
Os ×2 at 0.0000 0.0000 0.5000; neighbours 6 Os at 2.68 Å, 6 Yb at 3.09 Å
Os ×6 at 0.1720 0.3440 0.2500; neighbours 6 Os at 2.54–2.71 Å, 6 Yb at 3.08–3.11 Å
Volume 51.9 Å³ per formula unit, formation energy −33 kJ/mol

---

ZrOs3
Space group Pm-3m (No. 221), 4 atoms in the conventional cell
Cell: a = 3.956 Å
Zr ×1 at 0.0000 0.0000 0.0000; neighbours 12 Os at 2.80 Å, 6 Zr at 3.96 Å
Os ×3 at 0.5000 0.5000 0.0000; neighbours 8 Os at 2.80 Å, 4 Zr at 2.80 Å
Volume 61.9 Å³ per formula unit, formation energy −7 kJ/mol

---

Zr54Os17
Space group Immm (No. 71), 142 atoms in the conventional cell
Cell: a = 13.949 Å, b = 14.142 Å, c = 14.713 Å
Zr ×16 at 0.8089 0.1124 0.1804; neighbours 4 Os at 3.00–3.20 Å, 10 Zr at 3.06–3.48 Å
Zr ×8 at 0.1782 0.6092 0.5000; neighbours 2 Os at 2.52–2.93 Å, 10 Zr at 3.09–3.34 Å
Zr ×8 at 0.6110 0.0000 0.1703; neighbours 2 Os at 2.78–2.95 Å, 10 Zr at 3.09–3.20 Å
Zr ×8 at 0.5000 0.1853 0.1026; neighbours 2 Os at 2.67–3.02 Å, 10 Zr at 3.02–3.27 Å
Zr ×4 at 0.0000 0.5000 0.8553; neighbours 2 Os at 2.82 Å, 11 Zr at 3.13–4.26 Å
Zr ×8 at 0.8993 0.0000 0.3363; neighbours 5 Os at 2.74–2.86 Å, 7 Zr at 2.81–3.19 Å
Zr ×4 at 0.5000 0.3908 0.0000; neighbours 11 Zr at 3.09–3.27 Å, 4 Os at 3.12–3.26 Å
Zr ×4 at 0.8905 0.0000 0.0000; neighbours 4 Os at 2.89–3.10 Å, 11 Zr at 3.06–3.34 Å
Zr ×16 at 0.6907 0.3153 0.1075; neighbours 4 Os at 2.88–3.12 Å, 10 Zr at 3.01–3.48 Å
Zr ×16 at 0.1178 0.6822 0.7858; neighbours 3 Os at 2.89–3.58 Å, 11 Zr at 3.09–4.29 Å
Zr ×8 at 0.0000 0.8194 0.9054; neighbours 4 Os at 2.76–2.82 Å, 9 Zr at 2.78–3.69 Å
Zr ×8 at 0.8762 0.3891 0.0000; neighbours 4 Os at 2.62–3.04 Å, 10 Zr at 3.14–3.69 Å
Os ×8 at 0.5000 0.3333 0.2148; neighbours 11 Zr at 2.67–3.26 Å, 1 Os at 2.93 Å
Os ×4 at 0.0000 0.0000 0.1666; neighbours 10 Zr at 2.76–3.11 Å, 2 Os at 2.93 Å
Os ×8 at 0.3268 0.7103 0.5000; neighbours 11 Zr at 2.52–3.58 Å
Os ×8 at 0.7013 0.0000 0.3391; neighbours 11 Zr at 2.76–3.20 Å, 1 Os at 2.78 Å
Os ×2 at 0.0000 0.5000 0.5000; neighbours 12 Zr at 2.93–3.02 Å
Os ×4 at 0.6942 0.5000 0.0000; neighbours 10 Zr at 2.74–3.12 Å, 2 Os at 2.78 Å
Volume 1451.2 Å³ per formula unit, formation energy −1675 kJ/mol

---

P
Space group Pm-3m (No. 221), 1 atoms in the conventional cell
Cell: a = 2.427 Å
P ×1 at 0.5000 0.5000 0.5000; neighbours 6 P at 2.43 Å
Volume 14.3 Å³ per formula unit, formation energy 13 kJ/mol

---

P
Space group Cmce (No. 64), 8 atoms in the conventional cell
Cell: a = 3.306 Å, b = 10.410 Å, c = 4.360 Å
P ×8 at 0.5000 0.3978 0.5802; neighbours 3 P at 2.22–2.24 Å
Volume 18.8 Å³ per formula unit, formation energy 0 kJ/mol